Relaxed crystal structure (computed, ±0.05 eV/atom)

### Mg14CrSn
Space group P-6m2 (No. 187), 16 atoms in the conventional cell
Cell: a = 6.314 Å, c = 10.172 Å
Mg ×3; neighbours 10 Mg at 3.12–3.18 Å, 2 Sn at 3.16 Å
Mg ×3; neighbours 10 Mg at 3.10–3.17 Å, 2 Cr at 3.16 Å
Mg ×6; neighbours 1 Cr at 3.08 Å, 10 Mg at 3.10–3.19 Å, 1 Sn at 3.15 Å
Mg ×2; neighbours 12 Mg at 3.12–3.16 Å
Cr ×1; neighbours 12 Mg at 3.08–3.16 Å
Sn ×1; neighbours 12 Mg at 3.15 Å
Volume 351.2 Å³ per formula unit, formation energy 0.032 eV/atom

Relaxed crystal structure (±0.7 kcal/mol per atom)

### FeTi2P3O12
Space group R-3 (No. 148), 108 atoms in the conventional cell
Cell: a = 8.584 Å, c = 20.484 Å
Ti ×6 at 0.0000 0.0000 0.1410; neighbours 6 O at 1.97–2.07 Å
Ti ×6 at 0.0000 0.0000 0.3539; neighbours 6 O at 1.85–2.02 Å
Fe ×3 at 0.3333 0.6667 0.6667; neighbours 6 O at 2.16 Å
Fe ×3 at 0.0000 0.0000 0.5000; neighbours 6 O at 2.18 Å
P ×18 at 0.9599 0.6299 0.5823; neighbours 4 O at 1.50–1.55 Å
O ×18 at 0.0157 0.8214 0.3087; neighbours 1 P at 1.54 Å, 1 Ti at 1.85 Å
O ×18 at 0.4984 0.1435 0.4070; neighbours 1 P at 1.53 Å, 1 Ti at 2.07 Å, 1 Fe at 2.16 Å
O ×18 at 0.3318 0.8671 0.4796; neighbours 1 P at 1.50 Å, 1 Ti at 1.97 Å
O ×18 at 0.1645 0.9856 0.4215; neighbours 1 P at 1.55 Å, 1 Ti at 2.02 Å, 1 Fe at 2.18 Å
Volume 217.9 Å³ per formula unit, formation energy -1111 kcal/mol